# Mixtures of solids and their lowest-energy products at 0 K (computed, machine-learned potential)

GeI2 + 2 Li = Ge + 2 LiI
Formation energies (eV): GeI2 -0.93; Li 0.00; Ge 0.00; LiI -2.82.
ΔE = 1×(0.00) + 2×(-2.82) − 1×(-0.93) − 2×(0.00) = -4.71 ± 0.1 eV

HgO + Gd2O3 = HgGd2O4
Formation energies (eV): HgO -0.93; Gd2O3 -19.06; HgGd2O4 -20.30.
ΔE = 1×(-20.30) − 1×(-0.93) − 1×(-19.06) = -0.31 ± 0.12 eV


# Crystal structures of HI3O8 (±7 meV/atom)

A) P2_1/c, 159.7 Å³ per formula unit, energy above the lowest 16 meV/atom; a = 7.567 Å, b = 7.599 Å, c = 13.316 Å, β = 123.4 °
   H: 1 O at 1.01 Å
   I: 3 to 4 O at 1.78–2.30 Å
   O: 1 to 2 I at 1.78–2.30 Å, 0 to 1 H at 1.01 Å

B) P2_1/c, 162.9 Å³ per formula unit, energy above the lowest 0 meV/atom; a = 7.534 Å, b = 7.627 Å, c = 13.568 Å, β = 123.3 °
   H: 1 O at 1.00 Å
   I: 3 to 4 O at 1.78–2.39 Å
   O: 1 to 2 I at 1.78–2.39 Å, 0 to 1 H at 1.00 Å


# Mixtures of solids and their lowest-energy products at 0 K

6 HI + 2 Pm ⟶ 3 H2 + 2 PmI3   -288 ± 17 kcal/mol
TaF5 + W: no products of lower energy found
HfSe2 + 4 Cs ⟶ Hf + 2 Cs2Se   -73 ± 6 kcal/mol
HgO + PbO: no products of lower energy found
CuS + 2 PuS2 ⟶ CuS2 + Pu2S3   -2 ± 4 kcal/mol
Dy2S3 + Tl: no products of lower energy found
HfI4 + Tc: no products of lower energy found
Hg2Cl2 + NbCl5: no products of lower energy found


# Crystal structures of H4NI (±0.9 kcal/mol)

A) Imm2, 93.1 Å³ per formula unit, energy above the lowest 1.7 kcal/mol; a = 5.215 Å, b = 7.170 Å, c = 4.979 Å
   H (0.160, 0.000, 0.872): 1 N at 1.03 Å
   H (0.500, 0.618, 0.608): 1 N at 1.02 Å
   I (0.500, 0.000, 0.498): no near neighbours
   N (0.000, 0.000, 0.993): 4 H at 1.02 Å

B) P4/nmm, 79.4 Å³ per formula unit, energy above the lowest 0.0 kcal/mol; a = 6.071 Å, c = 4.308 Å; origin choice 2
   H (0.612, 0.250, 0.138): 1 N at 1.03 Å
   I (0.250, 0.250, 0.481): no near neighbours
   N (0.750, 0.250, 0.000): 4 H at 1.03 Å


# Mixtures of solids and their lowest-energy products at 0 K

6 HI + 2 Tm → 3 H2 + 2 TmI3   -11.87 ± 0.7 eV
5 Ir2S3 + 9 Np → 10 Ir + 3 Np3S5   -36.56 ± 3 eV
PdF2 + 2 Hg → HgF2 + PdHg   -1.62 ± 0.1 eV
2 TlCl3 + 3 CsCl → Cs3Tl2Cl9   -1.58 ± 0.1 eV
ScBr3 + DyBr3: no products of lower energy found
Nd2O3 + 2 Ce → 2 Nd + Ce2O3   -0.04 ± 0.14 eV
2 P2S5 + 5 W → 4 P + 5 WS2   -10.64 ± 0.6 eV
SnF4 + EuF3 → EuSnF7   -0.62 ± 0.07 eV
37 Cs2Te + 37 Cr2Te3 → 4 Cr + 12 Cs5Te3 + 14 CsCr5Te8   -12.48 ± 1.5 eV
SbI3 + NaI: no products of lower energy found


# H iodides (±0.05 eV per atom of the compound)

| compound | I per H | formation energy per H (eV) | formation energy per I (eV) |
| --- | --- | --- | --- |
| HI | 1.00 | 0.00 | 0.00 |
| HI3 | 3.00 | 0.03 | 0.01 |

HI + I2 -> HI3: 0.03 ± 0.2 eV, or 0.01 per I